## Relaxed crystal structure (calculated, machine-learned potential, ±5 kJ/mol per atom)

CeNiZn2
Space group P4mm (No. 99), 4 atoms in the conventional cell
Cell: a = 3.761 Å, c = 5.479 Å
Ce ×1 at 0.0000 0.0000 0.0507; neighbours 4 Ni at 2.87 Å, 8 Zn at 3.31–3.34 Å, 4 Ce at 3.76 Å
Zn ×2 at 0.5000 0.0000 0.5477; neighbours 2 Ni at 2.52 Å, 4 Zn at 2.66 Å, 4 Ce at 3.31–3.34 Å
Ni ×1 at 0.5000 0.5000 0.8539; neighbours 4 Zn at 2.52 Å, 4 Ce at 2.87 Å
Volume 77.5 Å³ per formula unit, formation energy −65 kJ/mol